Relaxed crystal structures (calculated, machine-learned potential, ±0.05 eV/atom)

WAs3
Space group Fm-3m (No. 225), 16 atoms in the conventional cell
Cell: a = 6.405 Å
As ×8 at 0.2500 0.7500 0.7500; neighbours 4 W at 2.77 Å, 4 As at 2.77 Å
As ×4 at 0.5000 0.5000 0.5000; neighbours 8 As at 2.77 Å, 6 W at 3.20 Å
W ×4 at 0.0000 0.0000 0.0000; neighbours 14 As at 2.77–3.20 Å
Volume 65.7 Å³ per formula unit, formation energy 0.611 eV/atom
Same arrangement of atoms: Mg3Er, NaMg3, KHg3, Mg3Eu

---

WAs3
Space group P-1 (No. 2), 8 atoms in the conventional cell
Cell: a = 4.466 Å, b = 6.106 Å, c = 6.658 Å, α = 66.33 °, β = 77.14 °, γ = 84.81 °
As ×2 at 0.3437 0.7410 0.8514; neighbours 2 As at 2.49–2.53 Å, 2 W at 2.60–2.67 Å
As ×2 at 0.1690 0.5353 0.6421; neighbours 3 As at 2.49–2.84 Å, 3 W at 2.62–2.94 Å
As ×2 at 0.2778 0.9246 0.2682; neighbours 2 As at 2.53–2.65 Å, 3 W at 2.53–2.70 Å
W ×2 at 0.7251 0.8334 0.4702; neighbours 8 As at 2.53–2.94 Å, 2 W at 2.81–3.51 Å
Volume 81.0 Å³ per formula unit, formation energy 0.240 eV/atom

---

ZnAs
Space group Pbca (No. 61), 16 atoms in the conventional cell
Cell: a = 5.645 Å, b = 7.250 Å, c = 7.541 Å
Zn ×8 at 0.5406 0.1188 0.6346; neighbours 4 As at 2.46–2.68 Å, 1 Zn at 2.70 Å
As ×8 at 0.1378 0.5732 0.1014; neighbours 1 As at 2.43 Å, 4 Zn at 2.46–2.68 Å
Volume 38.6 Å³ per formula unit, formation energy −0.217 eV/atom

---

Zn3As2
Space group Pn-3m (No. 224), 10 atoms in the conventional cell, origin choice 2
Cell: a = 5.863 Å
Zn ×6 at 0.2500 0.7500 0.7500; neighbours 4 As at 2.54 Å, 4 Zn at 2.93 Å
As ×4 at 0.5000 0.5000 0.5000; neighbours 6 Zn at 2.54 Å
Volume 100.7 Å³ per formula unit, formation energy −0.044 eV/atom
Same arrangement of atoms: Mg3P2, Cd3P2

---

ZnAs2
Space group P2_1/c (No. 14), 24 atoms in the conventional cell
Cell: a = 9.256 Å, b = 7.674 Å, c = 7.989 Å, β = 102.45 °
Zn ×4 at 0.0811 0.7492 0.3941; neighbours 4 As at 2.41–2.47 Å
Zn ×4 at 0.3897 0.1012 0.2240; neighbours 4 As at 2.45–2.50 Å
As ×4 at 0.3842 0.4250 0.2187; neighbours 2 As at 2.44 Å, 2 Zn at 2.45–2.49 Å
As ×4 at 0.2372 0.0132 0.4331; neighbours 2 As at 2.42–2.44 Å, 2 Zn at 2.47–2.50 Å
As ×4 at 0.2445 0.4926 0.4366; neighbours 2 As at 2.41–2.44 Å, 2 Zn at 2.46–2.50 Å
As ×4 at 0.0683 0.2571 0.3931; neighbours 2 As at 2.41 Å, 2 Zn at 2.41 Å
Volume 69.3 Å³ per formula unit, formation energy −0.204 eV/atom

---

Zn3As2
Space group P4_2/nbc (No. 133), 160 atoms in the conventional cell, origin choice 2
Cell: a = 11.746 Å, c = 23.538 Å
Zn ×16 at 0.6358 0.3906 0.0708; neighbours 4 As at 2.45–2.85 Å, 1 Zn at 3.04 Å
Zn ×16 at 0.1388 0.3606 0.5546; neighbours 4 As at 2.45–2.80 Å
Zn ×16 at 0.8935 0.1261 0.9382; neighbours 4 As at 2.42–2.67 Å, 1 Zn at 3.04 Å
Zn ×16 at 0.3605 0.6391 0.1956; neighbours 4 As at 2.46–2.82 Å
Zn ×16 at 0.3878 0.1321 0.3207; neighbours 4 As at 2.45–2.78 Å, 1 Zn at 3.04 Å
Zn ×16 at 0.3693 0.3959 0.3121; neighbours 4 As at 2.41–2.73 Å, 2 Zn at 2.96–3.04 Å
As ×16 at 0.2557 0.4987 0.7525; neighbours 6 Zn at 2.44–2.78 Å
As ×8 at 0.7500 0.2500 0.6247; neighbours 6 Zn at 2.48–2.67 Å
As ×8 at 0.0012 0.2500 0.0000; neighbours 6 Zn at 2.42–2.85 Å
As ×16 at 0.5013 0.5059 0.6251; neighbours 6 Zn at 2.41–2.82 Å
As ×8 at 0.4969 0.7500 0.5000; neighbours 6 Zn at 2.47–2.65 Å
As ×8 at 0.7500 0.7500 0.6252; neighbours 6 Zn at 2.48–2.66 Å
Volume 101.5 Å³ per formula unit, formation energy −0.234 eV/atom

---

Zn3As2
Space group Ia-3 (No. 206), 80 atoms in the conventional cell
Cell: a = 11.759 Å
Zn ×48 at 0.8593 0.3697 0.8928; neighbours 4 As at 2.44–2.75 Å
As ×8 at 0.2500 0.7500 0.2500; neighbours 6 Zn at 2.54 Å
As ×24 at 0.0000 0.2500 0.4902; neighbours 6 Zn at 2.44–2.75 Å
Volume 101.6 Å³ per formula unit, formation energy −0.210 eV/atom
Same arrangement of atoms: Np2N3, Cd3N2, Zn3N2, Tm2N3

---

ZrAs
Space group P6_3/mmc (No. 194), 8 atoms in the conventional cell
Cell: a = 3.799 Å, c = 12.822 Å
Zr ×4 at 0.3333 0.6667 0.1168; neighbours 6 As at 2.66–2.78 Å, 10 Zr at 3.42–3.80 Å
As ×2 at 0.0000 0.0000 0.0000; neighbours 6 Zr at 2.66 Å
As ×2 at 0.3333 0.6667 0.7500; neighbours 6 Zr at 2.78 Å
Volume 40.1 Å³ per formula unit, formation energy −1.322 eV/atom
Same arrangement of atoms: HfP, TiAs, TiP, MoC

Relaxed crystal structures (±0.05 eV per atom)

Zr3As2
Space group Pnma (No. 62), 20 atoms in the conventional cell
Cell: a = 10.508 Å, b = 3.715 Å, c = 10.123 Å
Zr ×4 at 0.7156 0.7500 0.7050
Zr ×4 at 0.6238 0.2500 0.9336
Zr ×4 at 0.5448 0.7500 0.3753
As ×4 at 0.8056 0.7500 0.0007
As ×4 at 0.4721 0.7500 0.8199
Volume 98.8 Å³ per formula unit, formation energy −6.09 eV per formula unit

Zr7As4
Space group C2/m (No. 12), 44 atoms in the conventional cell
Cell: a = 16.122 Å, b = 3.670 Å, c = 15.007 Å, β = 104.56 °
Zr ×2 at 0.0000 0.0000 0.0000
Zr ×2 at 0.5000 0.0000 0.5000
Zr ×4 at 0.5700 0.0000 0.1678
Zr ×4 at 0.8040 0.0000 0.6919
Zr ×4 at 0.7942 0.0000 0.2036
Zr ×4 at 0.6620 0.0000 0.9673
Zr ×4 at 0.9982 0.0000 0.3349
Zr ×4 at 0.8212 0.0000 0.4563
As ×4 at 0.8221 0.0000 0.8912
As ×4 at 0.6282 0.0000 0.4007
As ×4 at 0.6291 0.0000 0.6606
As ×4 at 0.9379 0.0000 0.1496
Volume 214.9 Å³ per formula unit, formation energy −12.68 eV per formula unit

ZrAs2
Space group Pnma (No. 62), 12 atoms in the conventional cell
Cell: a = 6.783 Å, b = 3.684 Å, c = 8.991 Å
Zr ×4 at 0.7267 0.7500 0.1620
As ×4 at 0.6186 0.7500 0.4579
As ×4 at 0.5830 0.7500 0.8532
Volume 56.2 Å³ per formula unit, formation energy −2.95 eV per formula unit

Au
Space group Fm-3m (No. 225), 4 atoms in the conventional cell
Cell: a = 4.059 Å
Au ×4 at 0.0000 0.0000 0.0000
Volume 16.7 Å³ per formula unit, formation energy 0.00 eV per formula unit